# Crystal structures (computed, ±1.2 kcal/mol per atom)

### Li2Nd2Ge3
Space group Cmcm (No. 63), 28 atoms in the conventional cell
Cell: a = 4.387 Å, b = 18.572 Å, c = 6.860 Å
Li ×8 at 0.0000 0.6904 0.9380
Nd ×4 at 0.0000 0.9484 0.2500
Nd ×4 at 0.5000 0.6583 0.2500
Ge ×8 at 0.0000 0.5619 0.4327
Ge ×4 at 0.0000 0.7799 0.2500
Volume 139.7 Å³ per formula unit, formation energy -126 kcal/mol

---

### Li8Nd7Ge10
Space group Cmmm (No. 65), 50 atoms in the conventional cell
Cell: a = 6.834 Å, b = 33.143 Å, c = 4.387 Å
Li ×8 at 0.6903 0.4251 0.5000
Li ×8 at 0.8126 0.3568 0.0000
Nd ×4 at 0.5000 0.3393 0.5000
Nd ×4 at 0.5000 0.2209 0.5000
Nd ×4 at 0.5000 0.0572 0.0000
Nd ×2 at 0.0000 0.0000 0.0000
Ge ×8 at 0.6828 0.2847 0.0000
Ge ×4 at 0.5000 0.1269 0.5000
Ge ×4 at 0.5000 0.4061 0.0000
Ge ×4 at 0.8146 0.5000 0.5000
Volume 496.8 Å³ per formula unit, formation energy -439 kcal/mol

---

### Li2NdGe
Space group P6_3/mmc (No. 194), 8 atoms in the conventional cell
Cell: a = 4.324 Å, c = 9.338 Å
Li ×4 at 0.6667 0.3333 0.0674
Nd ×2 at 0.6667 0.3333 0.7500
Ge ×2 at 0.0000 0.0000 0.5000
Volume 75.6 Å³ per formula unit, formation energy -35 kcal/mol

---

### LiNd4Ge4
Space group Pnma (No. 62), 36 atoms in the conventional cell
Cell: a = 7.332 Å, b = 15.031 Å, c = 7.911 Å
Li ×4 at 0.6603 0.7500 0.4687
Nd ×8 at 0.5194 0.4008 0.8125
Nd ×8 at 0.8263 0.8716 0.8209
Ge ×8 at 0.6595 0.9639 0.5321
Ge ×4 at 0.5162 0.7500 0.9206
Ge ×4 at 0.7755 0.7500 0.1338
Volume 218.0 Å³ per formula unit, formation energy -187 kcal/mol

---

### LiNdGe2
Space group Pnma (No. 62), 16 atoms in the conventional cell
Cell: a = 7.794 Å, b = 3.917 Å, c = 10.533 Å
Li ×4 at 0.4892 0.2500 0.3924
Nd ×4 at 0.1375 0.2500 0.6356
Ge ×4 at 0.2272 0.2500 0.9347
Ge ×4 at 0.1558 0.2500 0.3148
Volume 80.4 Å³ per formula unit, formation energy -69 kcal/mol

---

### LiNdGeO4
Space group Pbcn (No. 60), 28 atoms in the conventional cell
Cell: a = 5.070 Å, b = 11.861 Å, c = 5.367 Å
Li ×4 at 0.5000 0.2660 0.2500
Nd ×4 at 0.5000 0.6124 0.2500
Ge ×4 at 0.5000 0.1111 0.7500
O ×8 at 0.2500 0.0426 0.5852
O ×8 at 0.6766 0.2028 0.5470
Volume 80.7 Å³ per formula unit, formation energy -455 kcal/mol


# Crystal structures (±0.05 eV/atom)

### LiNi2Ge
Space group Fm-3m (No. 225), 16 atoms in the conventional cell
Cell: a = 5.642 Å
Li ×4; neighbours 8 Ni at 2.44 Å, 6 Ge at 2.82 Å
Ni ×8; neighbours 4 Li at 2.44 Å, 4 Ge at 2.44 Å, 6 Ni at 2.82 Å
Ge ×4; neighbours 8 Ni at 2.44 Å, 6 Li at 2.82 Å
Volume 44.9 Å³ per formula unit, formation energy -0.380 eV/atom

### LiNi6Ge6
Space group P6/mmm (No. 191), 39 atoms in the conventional cell
Cell: a = 8.686 Å, c = 7.759 Å
Li ×2; neighbours 8 Ge at 2.62–2.86 Å, 6 Ni at 3.14 Å
Li ×1; neighbours 8 Ge at 2.63–2.82 Å
Ni ×12; neighbours 6 Ge at 2.41–2.61 Å, 4 Ni at 2.51 Å, 1 Li at 3.14 Å
Ni ×6; neighbours 6 Ge at 2.40–2.58 Å, 4 Ni at 2.51 Å
Ge ×6; neighbours 6 Ni at 2.41–2.45 Å, 1 Ge at 2.75 Å, 2 Li at 2.86 Å
Ge ×6; neighbours 6 Ni at 2.40–2.43 Å, 2 Ge at 2.82 Å, 1 Li at 2.82 Å
Ge ×4; neighbours 1 Ge at 2.51 Å, 6 Ni at 2.58–2.61 Å, 1 Li at 2.62 Å
Ge ×2; neighbours 1 Ge at 2.49 Å, 6 Ni at 2.60 Å, 1 Li at 2.63 Å
Volume 169.0 Å³ per formula unit, formation energy -0.348 eV/atom